## Crystal structures of BaCaSi (computed, ±0.5 kcal/mol)

a) Pnma, 97.6 Å³ per formula unit, relative energy 0.0 kcal/mol
   Ba: 5 Si at 3.38–3.67 Å, 6 Ca at 3.69–3.98 Å, 6 Ba at 4.11–5.03 Å
   Ca: 4 Si at 3.09–3.13 Å, 6 Ba at 3.69–3.98 Å, 2 Ca at 3.74 Å
   Si: 4 Ca at 3.09–3.13 Å, 5 Ba at 3.38–3.67 Å

b) F-43m, 97.2 Å³ per formula unit, relative energy 37.1 kcal/mol
   Ba: 4 Ca at 3.16 Å, 6 Si at 3.65 Å, 12 Ba at 5.16 Å
   Ca: 4 Ba at 3.16 Å, 4 Si at 3.16 Å
   Si: 4 Ca at 3.16 Å, 6 Ba at 3.65 Å